Mixtures of solids and their lowest-energy products at 0 K (calculated, machine-learned potential)

15 PbO2 + 10 Bi = 9 PbO + Pb6Bi10O21
Formation energies (kcal/mol): PbO2 -64.91; Bi 0.00; PbO -51.96; Pb6Bi10O21 -995.19.
ΔE = 9×(-51.96) + 1×(-995.19) − 15×(-64.91) − 10×(0.00) ≈ -489 ± 18 kcal/mol

GeI2 + CdI2: no products of lower energy found

HgCl2 + AlCl3: no products of lower energy found

Ga2Te3 + 2 Lu = 2 Ga + Lu2Te3
Formation energies (kcal/mol): Ga2Te3 -47; Lu 0; Ga 0; Lu2Te3 -182.
ΔE = 2×(0) + 1×(-182) − 1×(-47) − 2×(0) = -135 ± 6 kcal/mol

AsI3 + YI3: no products of lower energy found

PaCl5 + 5 Na = Pa + 5 NaCl
Formation energies (kcal/mol): PaCl5 -283.99; Na 0.00; Pa 0.00; NaCl -98.66.
ΔE = 1×(0.00) + 5×(-98.66) − 1×(-283.99) − 5×(0.00) ≈ -209 ± 5 kcal/mol

B2O3 + Ni: no products of lower energy found

Rb2Se + Ga: no products of lower energy found

Sm2S3 + OsS2: no products of lower energy found

UCl6 + 2 Pr -> U + 2 PrCl3
Formation energies (kJ/mol): UCl6 -1092.5; Pr 0.0; U 0.0; PrCl3 -1041.4.
ΔE = 1×(0.0) + 2×(-1041.4) − 1×(-1092.5) − 2×(0.0) ≈ -990 ± 17 kJ/mol

SiBr4 + EuBr3: no products of lower energy found

PuF4 + IrF4: no products of lower energy found

La2Te3 + Ce → CeTe + 2 LaTe
Formation energies (eV): La2Te3 -9.143; Ce 0.000; CeTe -3.423; LaTe -3.556.
ΔE = 1×(-3.423) + 2×(-3.556) − 1×(-9.143) − 1×(0.000) ≈ -1.39 ± 0.2 eV

Er2O3 + La2O3 → 2 LaErO3
Formation energies (eV): Er2O3 -19.69; La2O3 -18.57; LaErO3 -19.18.
ΔE = 2×(-19.18) − 1×(-19.69) − 1×(-18.57) = -0.10 ± 0.17 eV

Tb2Te3 + RuTe2: no products of lower energy found

Yb2S3 + In → InS + 2 YbS
Formation energies (eV): Yb2S3 -10.224; In 0.000; InS -1.360; YbS -4.768.
ΔE = 1×(-1.360) + 2×(-4.768) − 1×(-10.224) − 1×(0.000) ≈ -0.67 ± 0.2 eV